# Polymorphs of LaSbTe (calculated, from a machine-learned potential, ±1.9 kJ/mol)

1) P2_1/m, 91.6 Å³ per formula unit, energy above the lowest 0.0 kJ/mol
   La: 5 Te at 3.23–3.34 Å, 4 Sb at 3.40–3.45 Å, 4 La at 4.36–4.39 Å
   Sb: 4 Sb at 2.94–3.25 Å, 4 La at 3.40–3.45 Å
   Te: 5 La at 3.23–3.34 Å

2) Pnma, 91.6 Å³ per formula unit, energy above the lowest 0.0 kJ/mol
   La: 5 Te at 3.23–3.34 Å, 4 Sb at 3.40–3.46 Å, 4 La at 4.36–4.39 Å
   Sb: 4 Sb at 2.94–3.25 Å, 4 La at 3.40–3.46 Å
   Te: 5 La at 3.23–3.34 Å